Volume per formula unit in Å³ of ARh2X, Fm-3m (calculated, from a machine-learned potential, ±2%)

| A \ X | Ga | In | Tl |
| --- | --- | --- | --- |
| Pm | 67.6 | 72.8 | 74.2 |
| Dy | 64.8 |  | 71.6 |
| Ho |  | 69.5 | 71.2 |
| Tm | 63.4 | 68.5 |  |
| Yb | 62.9 | 68.2 |  |

---

RRh2, R = Ce, Sm, Eu, Gd, Tb, Dy, Er and Lu, space group Fd-3m (No. 227) (±1.2 kcal/mol per atom)

compound,a (Å),volume per formula unit (Å³),R–Rh distance (Å),energy of formation (kcal/mol)
CeRh2,7.530,53.4,3.12,-51
SmRh2,7.511,53.0,3.11,-48
EuRh2,7.532,53.4,3.12,-26
GdRh2,7.495,52.6,3.11,-48
TbRh2,7.471,52.1,3.10,-49
DyRh2,7.455,51.8,3.09,-50
ErRh2,7.427,51.2,3.08,-51
LuRh2,7.393,50.5,3.06,-51

---

J4Rh, J = Pr, Tb, Er and Lu, space group Fd-3m (No. 227)

compound  a (Å)   volume per formula unit (Å³)  formation energy (kcal/mol)
Pr4Rh     10.918  162.7                         10
Tb4Rh     10.701  153.2                         14
Er4Rh     10.585  148.3                         14
Lu4Rh     10.505  144.9                         23